## Relaxed crystal structure (computed, from a machine-learned potential, ±0.03 eV per atom)

### CrP2O7
Space group P2_1/c (No. 14), 40 atoms in the conventional cell
Cell: a = 6.685 Å, b = 7.823 Å, c = 9.147 Å, β = 107.56 °
Cr ×4; neighbours 6 O at 1.82–1.96 Å
P ×4; neighbours 4 O at 1.50–1.61 Å
P ×4; neighbours 4 O at 1.50–1.58 Å
O ×4; neighbours 1 P at 1.50 Å, 1 Cr at 1.93 Å
O ×4; neighbours 1 P at 1.50 Å, 1 Cr at 1.96 Å
O ×4; neighbours 1 P at 1.55 Å, 1 Cr at 1.85 Å
O ×4; neighbours 2 P at 1.58–1.61 Å
O ×4; neighbours 1 P at 1.52 Å, 1 Cr at 1.90 Å
O ×4; neighbours 1 P at 1.54 Å, 1 Cr at 1.82 Å
O ×4; neighbours 1 P at 1.50 Å, 1 Cr at 1.91 Å
Volume 114.0 Å³ per formula unit, formation energy −22.63 eV per formula unit

## Relaxed crystal structures

CrPO10
Space group P1 (No. 1), 48 atoms in the conventional cell
Cell: a = 5.138 Å, b = 6.517 Å, c = 23.950 Å, α = 88.55 °, β = 87.04 °, γ = 79.91 °
Cr ×1 at 0.5874 0.1999 0.5158; neighbours 5 O at 1.57–2.36 Å
Cr ×1 at 0.9087 0.7073 0.0479; neighbours 4 O at 1.54–1.82 Å
Cr ×1 at 0.4206 0.0994 0.2978; neighbours 5 O at 1.56–2.00 Å
Cr ×1 at 0.3106 0.9816 0.7802; neighbours 4 O at 1.60–2.10 Å
P ×1 at 0.8325 0.2249 0.3321; neighbours 4 O at 1.53–1.56 Å
P ×1 at 0.5335 0.3933 0.8880; neighbours 4 O at 1.51–1.53 Å
P ×1 at 0.4263 0.4800 0.0935; neighbours 4 O at 1.51–1.56 Å
P ×1 at 0.3056 0.1647 0.6030; neighbours 4 O at 1.50–1.59 Å
O ×1 at 0.4828 0.1714 0.4562; neighbours 1 Cr at 1.58 Å
O ×1 at 0.3133 0.9714 0.9729; neighbours 1 O at 1.21 Å
O ×1 at 0.9732 0.7592 0.5218; neighbours 1 O at 1.20 Å
O ×1 at 0.1566 0.1298 0.9662; neighbours 1 O at 1.21 Å
O ×1 at 0.6389 0.7045 0.4174; neighbours 1 O at 1.21 Å
O ×1 at 0.9277 0.7343 0.9316; neighbours 1 O at 1.23 Å
O ×1 at 0.4394 0.6540 0.4379; neighbours 1 O at 1.21 Å
O ×1 at 0.9703 0.6340 0.9753; neighbours 1 O at 1.23 Å, 1 Cr at 1.81 Å
O ×1 at 0.5297 0.0080 0.5717; neighbours 1 P at 1.57 Å, 1 Cr at 1.86 Å
O ×1 at 0.7040 0.5322 0.0778; neighbours 1 P at 1.55 Å, 1 Cr at 1.80 Å
O ×1 at 0.8141 0.3338 0.5103; neighbours 1 Cr at 1.57 Å
O ×1 at 0.7738 0.9368 0.0417; neighbours 1 Cr at 1.54 Å
O ×1 at 0.4418 0.0482 0.2342; neighbours 1 Cr at 1.56 Å
O ×1 at 0.2886 0.8099 0.7348; neighbours 1 Cr at 1.60 Å
O ×1 at 0.5643 0.3516 0.3181; neighbours 1 P at 1.53 Å, 1 Cr at 2.00 Å
O ×1 at 0.5994 0.0454 0.7780; neighbours 1 Cr at 1.61 Å
O ×1 at 0.0808 0.7047 0.2337; neighbours 1 O at 1.21 Å
O ×1 at 0.0749 0.4275 0.7539; neighbours 1 O at 1.20 Å
O ×1 at 0.8786 0.6655 0.2166; neighbours 1 O at 1.21 Å
O ×1 at 0.0369 0.2526 0.7633; neighbours 1 O at 1.20 Å, 1 Cr at 2.10 Å
O ×1 at 0.3224 0.9116 0.3305; neighbours 1 Cr at 1.58 Å
O ×1 at 0.2256 0.9083 0.8418; neighbours 1 Cr at 1.60 Å
O ×1 at 0.9378 0.1822 0.1885; neighbours 1 O at 1.20 Å
O ×1 at 0.6805 0.5755 0.6319; neighbours 1 O at 1.21 Å
O ×1 at 0.0815 0.2860 0.3034; neighbours 1 P at 1.53 Å, 1 Cr at 1.94 Å
O ×1 at 0.6610 0.5217 0.8435; neighbours 1 P at 1.53 Å
O ×1 at 0.9367 0.9206 0.4955; neighbours 1 O at 1.20 Å, 1 Cr at 2.36 Å
O ×1 at 0.5118 0.4868 0.9453; neighbours 1 P at 1.51 Å
O ×1 at 0.7812 0.0058 0.3190; neighbours 1 P at 1.54 Å, 1 Cr at 1.94 Å
O ×1 at 0.2687 0.3789 0.8638; neighbours 1 P at 1.53 Å
O ×1 at 0.9103 0.2447 0.3936; neighbours 1 P at 1.56 Å
O ×1 at 0.7011 0.1760 0.8939; neighbours 1 P at 1.53 Å
O ×1 at 0.9442 0.0872 0.1458; neighbours 1 O at 1.20 Å
O ×1 at 0.8353 0.6652 0.6534; neighbours 1 O at 1.21 Å
O ×1 at 0.2288 0.6817 0.0787; neighbours 1 P at 1.56 Å, 1 Cr at 1.82 Å
O ×1 at 0.0400 0.0990 0.6098; neighbours 1 P at 1.50 Å
O ×1 at 0.3674 0.2912 0.0646; neighbours 1 P at 1.51 Å
O ×1 at 0.3222 0.3502 0.5592; neighbours 1 P at 1.59 Å, 1 Cr at 1.83 Å
O ×1 at 0.4007 0.4135 0.1540; neighbours 1 P at 1.51 Å
O ×1 at 0.3543 0.2140 0.6622; neighbours 1 P at 1.51 Å
Volume 197.1 Å³ per formula unit, formation energy -10.81 eV per formula unit

Cr3P4O14
Space group P-1 (No. 2), 42 atoms in the conventional cell
Cell: a = 5.208 Å, b = 6.352 Å, c = 14.784 Å, α = 90.53 °, β = 99.80 °, γ = 106.25 °
Cr ×2 at 0.1846 0.6844 0.1736; neighbours 6 O at 1.85–2.17 Å
Cr ×2 at 0.7934 0.7017 0.6009; neighbours 5 O at 2.01–2.33 Å
Cr ×2 at 0.5628 0.0647 0.3186; neighbours 6 O at 1.92–2.09 Å
P ×2 at 0.0493 0.1503 0.1859; neighbours 4 O at 1.48–1.58 Å
P ×2 at 0.3098 0.2027 0.9475; neighbours 4 O at 1.45–1.67 Å
P ×2 at 0.1690 0.7923 0.4592; neighbours 4 O at 1.49–1.58 Å
P ×2 at 0.2985 0.3924 0.6822; neighbours 4 O at 1.47–1.61 Å
O ×2 at 0.1456 0.2846 0.5815; neighbours 2 P at 1.58–1.61 Å
O ×2 at 0.7011 0.0046 0.5902; neighbours 1 P at 1.53 Å, 2 Cr at 2.05–2.11 Å
O ×2 at 0.8453 0.1471 0.4411; neighbours 1 P at 1.54 Å, 2 Cr at 2.06–2.09 Å
O ×2 at 0.5421 0.3737 0.3381; neighbours 1 P at 1.55 Å, 2 Cr at 2.02–2.04 Å
O ×2 at 0.2570 0.0124 0.2150; neighbours 1 P at 1.58 Å, 2 Cr at 1.96–2.08 Å
O ×2 at 0.5036 0.7452 0.2942; neighbours 1 P at 1.53 Å, 2 Cr at 1.99–2.17 Å
O ×2 at 0.3993 0.1887 0.0454; neighbours 1 P at 1.45 Å
O ×2 at 0.1076 0.8678 0.7313; neighbours 1 P at 1.57 Å, 2 Cr at 1.92–2.33 Å
O ×2 at 0.8070 0.6151 0.8204; neighbours 1 P at 1.48 Å, 1 Cr at 1.92 Å
O ×2 at 0.9042 0.6717 0.0769; neighbours 1 P at 1.54 Å, 1 Cr at 1.85 Å
O ×2 at 0.7088 0.3913 0.5481; neighbours 1 P at 1.49 Å, 1 Cr at 2.01 Å
O ×2 at 0.9120 0.6133 0.2624; neighbours 1 P at 1.47 Å, 1 Cr at 2.06 Å
O ×2 at 0.5190 0.2645 0.8855; neighbours 1 P at 1.51 Å, 1 Cr at 1.85 Å
O ×2 at 0.1355 0.9508 0.9032; neighbours 2 P at 1.51–1.67 Å
Volume 230.9 Å³ per formula unit, formation energy -49.33 eV per formula unit